Relaxed crystal structure (computed, ±3 kJ/mol per atom)

Cs2KScF6
Space group Fm-3m (No. 225), 40 atoms in the conventional cell
Cell: a = 9.115 Å
Cs ×8 at 0.2500 0.2500 0.7500; neighbours 12 F at 3.23 Å
K ×4 at 0.0000 0.0000 0.0000; neighbours 6 F at 2.55 Å
Sc ×4 at 0.0000 0.0000 0.5000; neighbours 6 F at 2.01 Å
F ×24 at 0.2208 0.0000 0.5000; neighbours 1 Sc at 2.01 Å, 1 K at 2.55 Å, 4 Cs at 3.23 Å
Volume 189.4 Å³ per formula unit, formation energy -3487 kJ/mol
Same arrangement of atoms: Ba2YMoO6, Rb2TlCoF6, Rb2TlAlCl6, Eu2YVO6

Cs2QScF6 in Fm-3m (No. 225): Q = Li, Na, K and Rb (±0.03 eV per atom)

compound   a (Å)  volume per formula unit (Å³)  Q–F distance (Å)  energy of formation (eV per formula unit)
Cs2LiScF6  8.585  158.2                         2.26              -35.85
Cs2NaScF6  8.772  168.8                         2.36              -36.11
Cs2KScF6   9.115  189.4                         2.55              -36.14
Cs2RbScF6  9.306  201.5                         2.64              -35.87

Crystal structures of Cs3ScO3 (±7 meV/atom)

a) C2/m, 170.2 Å³ per formula unit, energy above the lowest 7 meV/atom; a = 7.721 Å, b = 12.269 Å, c = 7.370 Å, β = 102.8 °
   Cs (0.138, 0.500, 0.847): 5 O at 2.81–3.20 Å
   Cs (0.000, 0.795, 0.000): 6 O at 2.92–3.65 Å
   Cs (0.000, 0.734, 0.500): 6 O at 3.09–3.55 Å
   Sc (0.337, 0.500, 0.350): 4 O at 1.96–2.04 Å
   O (0.397, 0.500, 0.634): 2 Sc at 2.03 Å, 5 Cs at 2.81–3.65 Å
   O (0.216, 0.369, 0.233): 1 Sc at 1.96 Å, 6 Cs at 2.92–3.20 Å
b) P2_1/c, 176.3 Å³ per formula unit, energy above the lowest 15 meV/atom; a = 7.724 Å, b = 14.088 Å, c = 7.221 Å, β = 116.2 °
   Cs (0.726, 0.041, 0.490): 5 O at 2.88–3.39 Å
   Cs (0.524, 0.314, 0.416): 4 O at 2.82–3.15 Å
   Cs (0.944, 0.797, 0.648): 6 O at 2.91–3.55 Å
   Sc (0.847, 0.559, 0.513): 4 O at 1.95–2.05 Å
   O (0.885, 0.418, 0.470): 2 Sc at 2.05 Å, 4 Cs at 3.00–3.55 Å
   O (0.349, 0.128, 0.220): 1 Sc at 1.96 Å, 6 Cs at 2.97–3.53 Å
   O (0.161, 0.404, 0.231): 1 Sc at 1.95 Å, 5 Cs at 2.82–3.18 Å
c) P2_1/c, 169.8 Å³ per formula unit, energy above the lowest 0 meV/atom; a = 8.003 Å, b = 7.281 Å, c = 11.712 Å, β = 95.7 °
   Cs (0.149, 0.835, 0.074): 5 O at 2.85–3.77 Å
   Cs (0.550, 0.118, 0.156): 7 O at 2.99–3.73 Å
   Cs (0.123, 0.321, 0.192): 5 O at 2.86–3.25 Å
   Sc (0.651, 0.581, 0.067): 4 O at 1.95–2.05 Å
   O (0.742, 0.828, 0.044): 1 Sc at 1.96 Å, 6 Cs at 2.99–3.25 Å
   O (0.400, 0.556, 0.085): 2 Sc at 2.04 Å, 5 Cs at 2.85–3.73 Å
   O (0.785, 0.447, 0.187): 1 Sc at 1.95 Å, 6 Cs at 2.86–3.77 Å